Crystal structures (calculated, ±0.7 kcal/mol per atom)

### Re6Se7Br4
Space group R3c (No. 161), 102 atoms in the conventional cell
Cell: a = 9.846 Å, c = 31.550 Å
Re ×18; neighbours 4 Se at 2.50–2.52 Å, 4 Re at 2.61 Å, 1 Br at 2.61 Å
Re ×18; neighbours 3 Se at 2.47–2.52 Å, 2 Br at 2.60 Å, 4 Re at 2.62 Å
Se ×18; neighbours 3 Re at 2.47–2.52 Å
Se ×18; neighbours 3 Re at 2.50–2.52 Å
Se ×6; neighbours 3 Re at 2.51 Å
Br ×18; neighbours 2 Re at 2.60–2.61 Å
Br ×6; neighbours 3 Re at 2.61 Å
Volume 441.5 Å³ per formula unit, formation energy -189 kcal/mol

### Re3Se4Br
Space group P2_1/c (No. 14), 32 atoms in the conventional cell
Cell: a = 6.563 Å, b = 11.830 Å, c = 11.091 Å, β = 115.20 °
Re ×4; neighbours 5 Se at 2.50–2.66 Å, 4 Re at 2.60–2.63 Å
Re ×4; neighbours 4 Se at 2.50–2.52 Å, 1 Br at 2.59 Å, 4 Re at 2.60–2.66 Å
Re ×4; neighbours 4 Se at 2.50–2.52 Å, 4 Re at 2.61–2.66 Å, 1 Br at 2.62 Å
Se ×4; neighbours 3 Re at 2.50–2.52 Å
Se ×4; neighbours 4 Re at 2.52–2.66 Å
Se ×4; neighbours 3 Re at 2.50–2.52 Å
Se ×4; neighbours 3 Re at 2.50–2.51 Å
Br ×4; neighbours 2 Re at 2.59–2.62 Å
Volume 194.8 Å³ per formula unit, formation energy -86 kcal/mol

### ReTe3Br5
Space group P2_1 (No. 4), 36 atoms in the conventional cell
Cell: a = 11.141 Å, b = 8.534 Å, c = 12.261 Å, β = 105.08 °
Re ×2; neighbours 2 Br at 2.60–2.64 Å, 5 Te at 2.62–2.71 Å, 1 Re at 2.79 Å
Re ×2; neighbours 2 Br at 2.61–2.63 Å, 5 Te at 2.62–2.74 Å, 1 Re at 2.79 Å
Te ×2; neighbours 4 Br at 2.52–2.93 Å, 1 Re at 2.71 Å
Te ×2; neighbours 1 Te at 2.67 Å, 2 Re at 2.71–2.74 Å
Te ×2; neighbours 1 Br at 2.61 Å, 2 Re at 2.62–2.65 Å
Te ×2; neighbours 4 Br at 2.52–2.94 Å, 1 Re at 2.70 Å
Te ×2; neighbours 1 Te at 2.67 Å, 2 Re at 2.68–2.70 Å
Te ×2; neighbours 1 Br at 2.61 Å, 2 Re at 2.62–2.65 Å
Br ×2; neighbours 1 Te at 2.52 Å
Br ×2; neighbours 1 Re at 2.63 Å, 1 Te at 2.94 Å
Br ×2; neighbours 1 Re at 2.60 Å, 1 Te at 2.93 Å
Br ×2; neighbours 1 Te at 2.52 Å
Br ×2; neighbours 1 Te at 2.56 Å
Br ×2; neighbours 1 Re at 2.64 Å, 1 Te at 2.91 Å
Br ×2; neighbours 1 Te at 2.55 Å
Br ×2; neighbours 1 Te at 2.61 Å
Br ×2; neighbours 1 Re at 2.61 Å, 1 Te at 2.91 Å
Br ×2; neighbours 1 Te at 2.61 Å
Volume 281.4 Å³ per formula unit, formation energy -56 kcal/mol